## Na3ZBPO7 (P2_1/m), Z = V, Cr, Mn, Fe, Co, Ni and Cu (calculated, machine-learned potential, ±3 kJ/mol per atom)

compound	a (Å)	b (Å)	c (Å)	β (°)	Z–O distance (Å)	formation energy (kJ/mol)
Na3VBPO7	5.214	6.475	8.845	91.5	1.91	-3179
Na3CrBPO7	5.181	6.454	8.790	91.8	1.93	-3130
Na3MnBPO7	5.103	6.877	8.645	92.0	1.91	-3062
Na3FeBPO7	5.186	6.561	8.799	91.4	1.95	-2963
Na3CoBPO7	5.119	6.272	8.764	92.2	1.87	-2831
Na3NiBPO7	5.043	6.673	8.673	92.2	1.88	-2784
Na3CuBPO7	5.133	6.369	8.887	91.6	1.98	-2633

---

## Polymorphs of NaMg14BO16 (±20 kJ/mol)

a) Pmm2, 297.2 Å³ per formula unit, relative energy 0.0 kJ/mol; a = 8.129 Å, b = 8.617 Å, c = 4.242 Å
   Na: 6 O at 2.12–2.70 Å
   Mg: 6 O at 1.99–2.34 Å
   B: 3 O at 1.39–1.45 Å
   O: 4 to 6 Mg at 1.99–2.34 Å, 0 to 2 Na at 2.12–2.70 Å, 0 to 1 B at 1.39–1.45 Å
b) P1, 295.9 Å³ per formula unit, relative energy 99.4 kJ/mol; a = 4.230 Å, b = 8.232 Å, c = 8.499 Å, α = 90.0 °, β = 89.6 °, γ = 90.0 °
   Na: 6 O at 2.11–2.35 Å
   Mg: 5 to 6 O at 1.92–2.58 Å
   B: 4 O at 1.44–1.62 Å
   O: 4 to 6 Mg at 1.92–2.58 Å, 0 to 2 Na at 2.11–2.35 Å, 0 to 1 B at 1.44–1.62 Å

---

## Polymorphs of NaMg14BO15 (±7 meV/atom)

A) Pm, 297.6 Å³ per formula unit, energy above the lowest 1 meV/atom; a = 4.264 Å, b = 8.220 Å, c = 8.491 Å, β = 90.5 °
   Na: 5 O at 2.13–2.69 Å
   Mg: 4 to 6 O at 1.95–2.32 Å
   B: 4 O at 1.45–1.59 Å
   O: 4 to 6 Mg at 1.95–2.32 Å, 0 to 2 Na at 2.13–2.69 Å, 0 to 1 B at 1.45–1.59 Å

B) Pm, 295.0 Å³ per formula unit, energy above the lowest 0 meV/atom; a = 4.249 Å, b = 8.140 Å, c = 8.530 Å, β = 90.4 °
   Na: 6 O at 2.12–2.63 Å
   Mg: 4 to 6 O at 1.94–2.30 Å
   B: 3 O at 1.44–1.55 Å
   O: 4 to 6 Mg at 1.94–2.30 Å, 0 to 2 Na at 2.12–2.63 Å, 0 to 1 B at 1.44–1.55 Å

C) Pm, 299.1 Å³ per formula unit, energy above the lowest 30 meV/atom; a = 4.257 Å, b = 8.342 Å, c = 8.424 Å, β = 90.5 °
   Na: 5 O at 2.13–2.34 Å
   Mg: 3 to 6 O at 1.93–2.32 Å
   B: 4 O at 1.45–1.57 Å
   O: 4 to 6 Mg at 1.93–2.32 Å, 0 to 2 Na at 2.13–2.34 Å, 0 to 1 B at 1.45–1.57 Å